Relaxed crystal structure (calculated, from a machine-learned potential, ±0.05 eV per atom)

Eu3Cr
Space group P6_3/mmc (No. 194), 8 atoms in the conventional cell
Cell: a = 7.483 Å, c = 5.924 Å
Eu ×6 at 0.3477 0.1738 0.7500; neighbours 8 Eu at 3.58–3.90 Å, 4 Cr at 3.61–3.74 Å
Cr ×2 at 0.6667 0.3333 0.2500; neighbours 12 Eu at 3.61–3.74 Å
Volume 143.6 Å³ per formula unit, formation energy 1.46 eV per formula unit
Same arrangement of atoms: Zr3Sn, YbNd3, Rb3K, Sm3Lu

* * *

Relaxed crystal structures (±0.03 eV/atom)

### SrEuCrHfO6
Space group F-43m (No. 216), 40 atoms in the conventional cell
Cell: a = 7.899 Å
Sr ×4 at 0.7500 0.2500 0.7500
Eu ×4 at 0.7500 0.2500 0.2500
Hf ×4 at 0.0000 0.0000 0.5000
Cr ×4 at 0.5000 0.0000 0.5000
O ×24 at 0.7433 0.0000 0.5000
Volume 123.2 Å³ per formula unit, formation energy -3.191 eV/atom
Same arrangement of atoms: KInHfNbO6, NaBaCeNbO6, SrSmEuVO6, KZrSnSbO6

### Eu2CrInO6
Space group Fm-3m (No. 225), 40 atoms in the conventional cell
Cell: a = 7.857 Å
Eu ×8 at 0.2500 0.7500 0.2500
Cr ×4 at 0.0000 0.0000 0.5000
In ×4 at 0.0000 0.5000 0.5000
O ×24 at 0.7392 0.0000 0.0000
Volume 121.3 Å³ per formula unit, formation energy -2.510 eV/atom
Same arrangement of atoms: Rb2NaRhF6, Ba2ErReO6, K2CuScCl6, K2HgAsI6

### SrEuCrInO6
Space group F-43m (No. 216), 40 atoms in the conventional cell
Cell: a = 7.867 Å
Sr ×4 at 0.7500 0.7500 0.7500
Eu ×4 at 0.2500 0.7500 0.7500
Cr ×4 at 0.5000 0.0000 0.5000
In ×4 at 0.5000 0.0000 0.0000
O ×24 at 0.7623 0.5000 0.5000
Volume 121.7 Å³ per formula unit, formation energy -2.473 eV/atom
Same arrangement of atoms: SrCaNiTbO6, BaCaBiSbO6, BaCaEuWO6, NaSrBiTiO6

### LiEu2Cr2O8
Space group C2 (No. 5), 26 atoms in the conventional cell
Cell: a = 6.342 Å, b = 10.348 Å, c = 6.008 Å, β = 121.50 °
Li ×2 at 0.0000 0.5943 0.5000
Eu ×2 at 0.5000 0.3797 0.5000
Eu ×2 at 0.5000 0.6162 0.0000
Cr ×2 at 0.0000 0.6184 0.0000
Cr ×2 at 0.0000 0.3536 0.5000
O ×4 at 0.0974 0.2717 0.3183
O ×4 at 0.2656 0.5330 0.1796
O ×4 at 0.0659 0.7012 0.7955
O ×4 at 0.2533 0.4646 0.6661
Volume 168.1 Å³ per formula unit, formation energy -2.568 eV/atom